Solid-state reactions, energies at 0 K (calculated, from a machine-learned potential)

K3N + ScF3 -> 3 KF + ScN   -6.73 ± 0.3 eV
3 CaI2 + Nd2O3 -> 3 CaO + 2 NdI3   3.37 ± 0.2 eV
3 BeCl2 + 2 GaF3 -> 3 BeF2 + 2 GaCl3   -3.90 ± 0.12 eV